## Relaxed crystal structures (computed, ±3 kJ/mol per atom)

Na3NdTi2Nb2O12
Space group Pmc2_1 (No. 26), 40 atoms in the conventional cell
Cell: a = 15.396 Å, b = 5.429 Å, c = 5.488 Å
Na ×4; neighbours 9 O at 2.33–2.93 Å
Na ×2; neighbours 9 O at 2.40–3.05 Å
Nd ×2; neighbours 12 O at 2.39–3.18 Å
Ti ×4; neighbours 6 O at 1.85–2.11 Å
Nb ×4; neighbours 6 O at 1.86–2.12 Å
O ×2; neighbours 2 Ti at 2.04 Å, 4 Nd at 2.39–3.10 Å
O ×2; neighbours 2 Nb at 1.97 Å, 3 Na at 2.40–3.05 Å
O ×4; neighbours 2 Nb at 1.87–2.10 Å, 3 Na at 2.33–2.93 Å
O ×4; neighbours 2 Ti at 1.85–2.04 Å, 2 Na at 2.37–2.87 Å, 2 Nd at 2.55–3.18 Å
O ×4; neighbours 1 Ti at 1.86 Å, 1 Nb at 1.99 Å, 3 Na at 2.33–2.78 Å
O ×4; neighbours 2 Ti at 1.92–2.11 Å, 2 Nd at 2.43–2.50 Å, 1 Na at 2.82 Å
O ×4; neighbours 2 Nb at 1.86–2.12 Å, 3 Na at 2.42–2.73 Å
Volume 229.4 Å³ per formula unit, formation energy -5837 kJ/mol

NaNbO3
Space group Pbcm (No. 57), 40 atoms in the conventional cell
Cell: a = 5.487 Å, b = 5.568 Å, c = 15.378 Å
Na ×4; neighbours 9 O at 2.33–2.86 Å
Na ×4; neighbours 8 O at 2.41–2.64 Å
Nb ×8; neighbours 6 O at 1.86–2.15 Å
O ×8; neighbours 2 Nb at 1.86–2.13 Å, 3 Na at 2.34–2.86 Å
O ×8; neighbours 2 Nb at 1.86–2.15 Å, 3 Na at 2.46–2.72 Å
O ×4; neighbours 2 Nb at 1.97 Å, 3 Na at 2.33–2.80 Å
O ×4; neighbours 2 Nb at 1.97 Å, 2 Na at 2.41–2.46 Å
Volume 58.7 Å³ per formula unit, formation energy -1314 kJ/mol

NaNb14O36
Space group P-1 (No. 2), 51 atoms in the conventional cell
Cell: a = 3.842 Å, b = 14.245 Å, c = 14.982 Å, α = 118.30 °, β = 97.25 °, γ = 90.07 °
Na ×1; neighbours 4 O at 2.51 Å
Nb ×2; neighbours 6 O at 1.77–2.35 Å
Nb ×2; neighbours 6 O at 1.78–2.32 Å
Nb ×2; neighbours 6 O at 1.80–2.24 Å
Nb ×2; neighbours 6 O at 1.83–2.21 Å
Nb ×2; neighbours 6 O at 1.86–2.16 Å
Nb ×2; neighbours 6 O at 1.78–2.30 Å
Nb ×2; neighbours 6 O at 1.79–2.06 Å
O ×2; neighbours 2 Nb at 1.77–2.16 Å
O ×2; neighbours 2 Nb at 1.78–2.11 Å
O ×2; neighbours 2 Nb at 1.88–2.00 Å
O ×2; neighbours 2 Nb at 1.87–1.94 Å
O ×2; neighbours 2 Nb at 1.87–1.94 Å
O ×2; neighbours 2 Nb at 1.83–2.00 Å
O ×2; neighbours 2 Nb at 1.80–2.05 Å
O ×2; neighbours 2 Nb at 1.83–1.98 Å
O ×2; neighbours 2 Nb at 1.78–2.10 Å
O ×2; neighbours 2 Nb at 1.78–2.12 Å
O ×2; neighbours 3 Nb at 1.98–2.29 Å
O ×2; neighbours 3 Nb at 1.98–2.30 Å
O ×2; neighbours 3 Nb at 1.99–2.24 Å
O ×2; neighbours 3 Nb at 1.99–2.21 Å
O ×2; neighbours 2 Nb at 1.95–2.03 Å, 2 Na at 2.51 Å
O ×2; neighbours 4 Nb at 2.02–2.35 Å
O ×2; neighbours 2 Nb at 1.79–2.06 Å
O ×2; neighbours 2 Nb at 1.86–2.01 Å
Volume 714.3 Å³ per formula unit, formation energy -13571 kJ/mol

NaNbO3
Space group Pm (No. 6), 40 atoms in the conventional cell
Cell: a = 7.817 Å, b = 7.709 Å, c = 7.835 Å, β = 90.28 °
Na ×1; neighbours 11 O at 2.36–3.04 Å
Na ×1; neighbours 10 O at 2.44–3.01 Å
Na ×1; neighbours 10 O at 2.33–2.86 Å
Na ×1; neighbours 10 O at 2.46–2.80 Å
Na ×1; neighbours 8 O at 2.33–2.87 Å
Na ×1; neighbours 8 O at 2.34–2.88 Å
Na ×1; neighbours 8 O at 2.34–2.94 Å
Na ×1; neighbours 8 O at 2.29–2.99 Å
Nb ×2; neighbours 6 O at 1.85–2.18 Å
Nb ×2; neighbours 6 O at 1.86–2.15 Å
Nb ×2; neighbours 6 O at 1.85–2.15 Å
Nb ×2; neighbours 6 O at 1.85–2.17 Å
O ×1; neighbours 2 Nb at 1.97 Å, 3 Na at 2.44–3.04 Å
O ×1; neighbours 2 Nb at 1.97 Å, 3 Na at 2.33–2.94 Å
O ×1; neighbours 2 Nb at 1.98 Å, 4 Na at 2.44–2.99 Å
O ×1; neighbours 2 Nb at 1.97 Å, 4 Na at 2.72–2.76 Å
O ×1; neighbours 2 Nb at 1.99 Å, 3 Na at 2.34–2.86 Å
O ×1; neighbours 2 Nb at 1.98 Å, 4 Na at 2.55–2.92 Å
O ×1; neighbours 2 Nb at 1.97 Å, 2 Na at 2.43–2.46 Å
O ×1; neighbours 2 Nb at 1.96 Å, 2 Na at 2.29–2.66 Å
O ×2; neighbours 2 Nb at 1.85–2.15 Å, 3 Na at 2.33–3.03 Å
O ×2; neighbours 2 Nb at 1.86–2.17 Å, 3 Na at 2.40–2.80 Å
O ×2; neighbours 2 Nb at 1.85–2.18 Å, 3 Na at 2.41–2.80 Å
O ×2; neighbours 2 Nb at 1.85–2.14 Å, 3 Na at 2.34–3.01 Å
O ×2; neighbours 2 Nb at 1.87–2.15 Å, 3 Na at 2.41–2.70 Å
O ×2; neighbours 2 Nb at 1.86–2.12 Å, 2 Na at 2.34–2.54 Å
O ×2; neighbours 2 Nb at 1.87–2.11 Å, 3 Na at 2.36–2.83 Å
O ×2; neighbours 2 Nb at 1.87–2.14 Å, 4 Na at 2.53–2.87 Å
Volume 59.0 Å³ per formula unit, formation energy -1313 kJ/mol

NaNbO3
Space group Pna2_1 (No. 33), 20 atoms in the conventional cell
Cell: a = 5.503 Å, b = 5.426 Å, c = 7.864 Å
Na ×4; neighbours 9 O at 2.34–2.99 Å
Nb ×4; neighbours 6 O at 1.85–2.16 Å
O ×4; neighbours 2 Nb at 1.85–2.16 Å, 3 Na at 2.37–2.99 Å
O ×4; neighbours 2 Nb at 1.91–2.06 Å, 3 Na at 2.49–2.85 Å
O ×4; neighbours 2 Nb at 1.90–2.06 Å, 3 Na at 2.34–2.93 Å
Volume 58.7 Å³ per formula unit, formation energy -1313 kJ/mol

NaNbO2
Space group R-3m (No. 166), 12 atoms in the conventional cell
Cell: a = 2.947 Å, c = 17.320 Å
Na ×3; neighbours 6 O at 2.31 Å
Nb ×3; neighbours 6 O at 2.16 Å
O ×6; neighbours 3 Nb at 2.16 Å, 3 Na at 2.31 Å
Volume 43.4 Å³ per formula unit, formation energy -867 kJ/mol